Crystal structure (computed, ±0.9 kcal/mol per atom)

Tl2UTe2O8
Space group P-1 (No. 2), 26 atoms in the conventional cell
Cell: a = 7.411 Å, b = 7.887 Å, c = 8.890 Å, α = 93.79 °, β = 107.30 °, γ = 107.40 °
U ×2 at 0.1113 0.9375 0.7131
Tl ×2 at 0.0339 0.4206 0.6896
Tl ×2 at 0.3001 0.4326 0.0935
Te ×2 at 0.3943 0.2857 0.4811
Te ×2 at 0.6621 0.0934 0.8671
O ×2 at 0.5817 0.8891 0.1186
O ×2 at 0.4265 0.4938 0.6166
O ×2 at 0.2200 0.7993 0.6198
O ×2 at 0.1823 0.3005 0.3069
O ×2 at 0.9918 0.9159 0.1958
O ×2 at 0.1666 0.7841 0.9305
O ×2 at 0.2933 0.7149 0.2433
O ×2 at 0.1712 0.1393 0.5442
Volume 233.2 Å³ per formula unit, formation energy -525 kcal/mol